## Bond lengths by coordination number (calculated)

- Os(V)–N: neighbours 4, average length, median 1.89 Å, average length, middle 80% 1.86–1.93 Å, crystals 10, example Li7OsN4

bond      neighbours  average length, median (Å)  average length, middle 80% (Å)  crystals  example
Os(IV)–N  4           1.94                        1.94–1.96                       5         ZnOsN2